# Crystal structures of WAs3 (computed, from a machine-learned potential, ±7 meV/atom)

1) P-1, 81.0 Å³ per formula unit, energy above the lowest 0 meV/atom; a = 4.466 Å, b = 6.106 Å, c = 6.658 Å, α = 66.3 °, β = 77.1 °, γ = 84.8 °
   As (0.344, 0.741, 0.851): 2 As at 2.49–2.53 Å, 2 W at 2.60–2.67 Å
   As (0.169, 0.535, 0.642): 3 As at 2.49–2.84 Å, 3 W at 2.62–2.94 Å
   As (0.278, 0.925, 0.268): 2 As at 2.53–2.65 Å, 3 W at 2.53–2.70 Å
   W (0.725, 0.833, 0.470): 8 As at 2.53–2.94 Å, 2 W at 2.81–3.51 Å
2) Fm-3m, 65.7 Å³ per formula unit, energy above the lowest 370 meV/atom; a = 6.405 Å
   As (0.250, 0.750, 0.750): 4 W at 2.77 Å, 4 As at 2.77 Å
   As (0.500, 0.500, 0.500): 8 As at 2.77 Å, 6 W at 3.20 Å
   W (0.000, 0.000, 0.000): 14 As at 2.77–3.20 Å

---

# Relaxed crystal structure (±0.05 eV per atom)

CaW2H5AsO4
Space group Cc (No. 9), 52 atoms in the conventional cell
Cell: a = 6.046 Å, b = 20.347 Å, c = 5.390 Å, β = 123.45 °
Ca ×4 at 0.6881 0.6885 0.5954; neighbours 1 H at 2.31 Å, 6 O at 2.34–2.50 Å
As ×4 at 0.2168 0.6813 0.6380; neighbours 4 O at 1.66–1.73 Å
H ×4 at 0.3500 0.8047 0.6942; neighbours 1 O at 1.01 Å
H ×4 at 0.0222 0.9099 0.8469; neighbours 1 W at 1.75 Å, 1 Ca at 2.31 Å
H ×4 at 0.4478 0.9361 0.2543; neighbours 2 W at 1.85–1.92 Å
H ×4 at 0.1182 0.5786 0.2091; neighbours 2 W at 1.75–1.91 Å
H ×4 at 0.2090 0.9643 0.6207; neighbours 3 W at 1.91–2.07 Å
W ×4 at 0.4225 0.5279 0.4885; neighbours 3 H at 1.75–1.96 Å, 1 O at 2.28 Å, 4 W at 2.54–3.18 Å
W ×4 at 0.9595 0.5047 0.0380; neighbours 5 H at 1.75–2.07 Å, 6 W at 2.54–3.18 Å
O ×4 at 0.3985 0.8394 0.8516; neighbours 1 H at 1.01 Å, 1 As at 1.73 Å, 1 Ca at 2.35 Å
O ×4 at 0.1791 0.7046 0.9080; neighbours 1 As at 1.66 Å, 2 Ca at 2.39–2.50 Å
O ×4 at 0.3002 0.7445 0.5035; neighbours 1 As at 1.68 Å, 2 Ca at 2.35–2.40 Å
O ×4 at 0.4423 0.6237 0.7200; neighbours 1 As at 1.66 Å, 1 W at 2.28 Å, 1 Ca at 2.34 Å
Volume 138.3 Å³ per formula unit, formation energy −9.96 eV per formula unit

---

# Crystal structures of Ti2W3As4 (±1.4 kcal/mol)

1) Cm, 151.5 Å³ per formula unit, relative energy 9.7 kcal/mol; a = 13.484 Å, b = 3.309 Å, c = 9.507 Å, β = 134.4 °
   Ti: 4 to 6 W at 2.76–3.23 Å, 4 to 5 As at 2.48–2.79 Å, 4 Ti at 2.84–3.31 Å
   As: 1 to 3 Ti at 2.48–2.79 Å, 3 to 5 W at 2.51–2.64 Å
   W: 5 As at 2.51–2.64 Å, 3 to 4 Ti at 2.76–3.23 Å, 4 to 5 W at 2.98–3.31 Å

2) P4_2/m, 152.7 Å³ per formula unit, relative energy 0.0 kcal/mol; a = 9.573 Å, c = 3.332 Å
   Ti: 5 As at 2.55–2.61 Å, 6 W at 2.75–3.15 Å, 2 Ti at 3.33 Å
   As: 2 to 3 Ti at 2.55–2.61 Å, 3 to 4 W at 2.52–2.79 Å
   W: 4 Ti at 2.75–3.15 Å, 4 to 5 As at 2.52–2.79 Å, 4 to 6 W at 2.80–3.33 Å